# Crystal structures (computed, ±1.2 kcal/mol per atom)

CeAl2
Space group Fd-3m (No. 227), 24 atoms in the conventional cell
Cell: a = 7.974 Å
Ce ×8; neighbours 12 Al at 3.31 Å, 4 Ce at 3.45 Å
Al ×16; neighbours 6 Al at 2.82 Å, 6 Ce at 3.31 Å
Volume 63.4 Å³ per formula unit, formation energy -39 kcal/mol

---

Ce3Al
Space group Pm-3m (No. 221), 4 atoms in the conventional cell
Cell: a = 4.794 Å
Ce ×3; neighbours 14 Ce at 3.39–4.79 Å, 4 Al at 3.39 Å
Al ×1; neighbours 12 Ce at 3.39 Å
Volume 110.2 Å³ per formula unit, formation energy -20 kcal/mol

---

Ce3Al11
Space group Immm (No. 71), 28 atoms in the conventional cell
Cell: a = 4.343 Å, b = 10.091 Å, c = 12.827 Å
Ce ×4; neighbours 16 Al at 3.18–3.74 Å, 4 Ce at 4.06–4.71 Å
Ce ×2; neighbours 16 Al at 3.29–3.63 Å, 4 Ce at 4.06–4.34 Å
Al ×8; neighbours 5 Al at 2.62–2.72 Å, 5 Ce at 3.21–3.74 Å
Al ×4; neighbours 6 Al at 2.64–2.81 Å, 4 Ce at 3.18–3.63 Å
Al ×8; neighbours 6 Al at 2.64–2.89 Å, 4 Ce at 3.20–3.59 Å
Al ×2; neighbours 4 Al at 2.89 Å, 4 Ce at 3.20 Å
Volume 281.1 Å³ per formula unit, formation energy -140 kcal/mol